Relaxed crystal structure (calculated, machine-learned potential, ±0.05 eV per atom)

### CuN5
Space group C2/c (No. 15), 24 atoms in the conventional cell
Cell: a = 7.384 Å, b = 6.983 Å, c = 5.571 Å, β = 128.74 °
Cu ×4 at 0.0000 0.4160 0.7500
N ×8 at 0.8110 0.9562 0.4665
N ×8 at 0.9486 0.8132 0.4762
N ×4 at 0.0000 0.8804 0.7500
Volume 56.0 Å³ per formula unit, formation energy 11.17 eV per formula unit